Ac3Y polymorphs (computed, from a machine-learned potential, ±0.6 kcal/mol)

A) P6_3/mmc, 164.9 Å³ per formula unit, energy above the lowest 0.0 kcal/mol; a = 7.822 Å, c = 6.225 Å
   Ac (0.340, 0.170, 0.750): 4 Y at 3.82–3.91 Å, 8 Ac at 3.84–3.98 Å
   Y (0.667, 0.333, 0.250): 12 Ac at 3.82–3.91 Å

B) I4/mmm, 163.0 Å³ per formula unit, energy above the lowest 0.3 kcal/mol; a = 5.468 Å, c = 10.905 Å
   Ac (0.500, 0.000, 0.750): 4 Y at 3.86 Å, 8 Ac at 3.86 Å
   Ac (0.000, 0.000, 0.500): 8 Ac at 3.86 Å, 4 Y at 3.87 Å
   Y (0.500, 0.500, 0.500): 12 Ac at 3.86 Å